Solid-state reactions, energies at 0 K (calculated, machine-learned potential)

La2S3 + 2 LuI3 -> 2 LaI3 + Lu2S3   -158 ± 30 kJ/mol
SrO + CdCl2 -> SrCl2 + CdO   -107 ± 8 kJ/mol
2 Y2Se3 + 3 ZrS2 -> 2 Y2S3 + 3 ZrSe2   -39 ± 60 kJ/mol
3 CaTe + Ga2Se3 -> 3 CaSe + Ga2Te3   -82 ± 30 kJ/mol

3 BaBr2 + 2 LuI3 → 3 BaI2 + 2 LuBr3
Formation energies (kcal/mol): BaBr2 -178.6; LuI3 -133.3; BaI2 -145.8; LuBr3 -183.6.
ΔE = 3×(-145.8) + 2×(-183.6) − 3×(-178.6) − 2×(-133.3) ≈ -2 ± 3 kcal/mol

3 BaS + 2 LaBr3 → 3 BaBr2 + La2S3
Formation energies (kcal/mol): BaS -113; LaBr3 -212; BaBr2 -179; La2S3 -287.
ΔE = 3×(-179) + 1×(-287) − 3×(-113) − 2×(-212) = -61 ± 7 kcal/mol

3 SrI2 + 2 LuBr3 → 3 SrBr2 + 2 LuI3
Formation energies (kcal/mol): SrI2 -135.7; LuBr3 -183.6; SrBr2 -169.7; LuI3 -133.3.
ΔE = 3×(-169.7) + 2×(-133.3) − 3×(-135.7) − 2×(-183.6) ≈ -1 ± 3 kcal/mol

3 SrTe + Ga2Se3 ⟶ 3 SrSe + Ga2Te3   −0.49 ± 0.3 eV
3 BeBr2 + 2 LuF3 ⟶ 3 BeF2 + 2 LuBr3   −2.20 ± 0.12 eV